## IrMS in P2_13 (No. 198): M = P, As and Sb (computed, ±0.03 eV per atom)

| compound | a (Å) | M–S distance (Å) | energy of formation (eV per formula unit) |
| --- | --- | --- | --- |
| IrPS | 5.631 | 2.17 | -2.48 |
| IrAsS | 5.770 | 2.30 | -2.05 |
| IrSbS | 6.021 | 2.49 | -1.75 |